Crystal structure (computed, ±3 kJ/mol per atom)

MgMn6O11F
Space group P1 (No. 1), 19 atoms in the conventional cell
Cell: a = 4.957 Å, b = 5.475 Å, c = 7.348 Å, α = 81.78 °, β = 85.26 °, γ = 83.18 °
Mg ×1 at 0.0201 0.9974 0.4920; neighbours 5 O at 1.94–2.14 Å, 1 F at 2.00 Å
Mn ×1 at 0.4818 0.4826 0.9995; neighbours 6 O at 1.88–2.42 Å, 1 Mn at 2.81 Å
Mn ×1 at 0.5264 0.8525 0.6904; neighbours 5 O at 1.86–2.19 Å, 1 F at 2.55 Å
Mn ×1 at 0.5205 0.1748 0.3386; neighbours 6 O at 1.87–2.65 Å, 1 Mn at 2.81 Å
Mn ×1 at 0.9959 0.3440 0.6928; neighbours 5 O at 1.80–2.03 Å, 1 F at 1.98 Å, 1 Mn at 2.78 Å
Mn ×1 at 0.9787 0.6298 0.3098; neighbours 5 O at 1.75–2.05 Å, 1 F at 2.18 Å, 1 Mn at 2.77 Å
Mn ×1 at 0.0009 0.9935 0.0073; neighbours 6 O at 1.86–1.95 Å, 2 Mn at 2.77–2.78 Å
O ×1 at 0.8456 0.3507 0.4474; neighbours 3 Mn at 1.87–2.23 Å, 1 Mg at 2.02 Å
O ×1 at 0.8554 0.0477 0.7638; neighbours 3 Mn at 1.83–2.19 Å, 1 Mg at 2.14 Å
O ×1 at 0.8315 0.6972 0.0978; neighbours 3 Mn at 1.75–2.42 Å
O ×1 at 0.6858 0.1861 0.1005; neighbours 3 Mn at 1.87–1.91 Å
O ×1 at 0.6923 0.5339 0.7738; neighbours 3 Mn at 1.83–1.89 Å
O ×1 at 0.6938 0.8569 0.4419; neighbours 3 Mn at 1.93–2.05 Å, 1 Mg at 1.95 Å
O ×1 at 0.3180 0.1428 0.5765; neighbours 3 Mn at 1.92–2.03 Å, 1 Mg at 1.94 Å
O ×1 at 0.2992 0.4524 0.2354; neighbours 3 Mn at 1.85–1.88 Å
O ×1 at 0.3087 0.7990 0.9080; neighbours 3 Mn at 1.86–1.91 Å
O ×1 at 0.1419 0.9289 0.2378; neighbours 3 Mn at 1.86–2.65 Å, 1 Mg at 1.99 Å
O ×1 at 0.1587 0.2874 0.9076; neighbours 3 Mn at 1.80–2.23 Å
F ×1 at 0.1589 0.6424 0.5683; neighbours 3 Mn at 1.98–2.55 Å, 1 Mg at 2.00 Å
Volume 195.6 Å³ per formula unit, formation energy -3709 kJ/mol